Crystal structures (calculated, from a machine-learned potential, ±1.2 kcal/mol per atom)

### LiFeF4
Space group P2_1/c (No. 14), 12 atoms in the conventional cell
Cell: a = 5.475 Å, b = 4.633 Å, c = 5.550 Å, β = 114.37 °
Li ×2 at 0.5000 0.0000 0.5000
Fe ×2 at 0.0000 0.5000 0.5000
F ×4 at 0.1438 0.2861 0.8338
F ×4 at 0.3282 0.6933 0.6378
Volume 64.1 Å³ per formula unit, formation energy −386 kcal/mol

---

### Dy3AlN
Space group Pm-3m (No. 221), 5 atoms in the conventional cell
Cell: a = 4.737 Å
Dy ×3 at 0.0000 0.0000 0.5000
Al ×1 at 0.5000 0.5000 0.5000
N ×1 at 0.0000 0.0000 0.0000
Volume 106.3 Å³ per formula unit, formation energy −114 kcal/mol

---

### LiMgAuSn
Space group F-43m (No. 216), 16 atoms in the conventional cell
Cell: a = 6.561 Å
Li ×4 at 0.5000 0.5000 0.5000
Mg ×4 at 0.7500 0.2500 0.2500
Sn ×4 at 0.2500 0.2500 0.2500
Au ×4 at 0.0000 0.0000 0.0000
Volume 70.6 Å³ per formula unit, formation energy −38 kcal/mol

---

### CuZrH8C2NCl6
Space group P2_1/c (No. 14), 76 atoms in the conventional cell
Cell: a = 10.156 Å, b = 9.348 Å, c = 12.616 Å, β = 109.99 °
Zr ×4 at 0.7487 0.7550 0.9991
Cu ×4 at 0.2436 0.3028 0.2365
H ×4 at 0.1135 0.6046 0.7993
H ×4 at 0.1717 0.8313 0.1391
H ×4 at 0.3372 0.6262 0.9442
H ×4 at 0.3032 0.7129 0.2258
H ×4 at 0.0999 0.7218 0.2801
H ×4 at 0.3212 0.6843 0.4291
H ×4 at 0.2008 0.7837 0.4760
H ×4 at 0.6791 0.0983 0.7526
C ×4 at 0.7525 0.3130 0.2772
C ×4 at 0.2647 0.7156 0.9224
N ×4 at 0.8293 0.1962 0.6962
Cl ×4 at 0.4253 0.0739 0.0980
Cl ×4 at 0.0931 0.1559 0.1014
Cl ×4 at 0.6439 0.5664 0.8590
Cl ×4 at 0.1458 0.4359 0.3466
Cl ×4 at 0.6094 0.6628 0.1123
Cl ×4 at 0.0571 0.0944 0.3959
Volume 281.4 Å³ per formula unit, formation energy −383 kcal/mol

---

### VOF
Space group Pm (No. 6), 24 atoms in the conventional cell
Cell: a = 4.637 Å, b = 3.020 Å, c = 18.521 Å, β = 91.09 °
V ×1 at 0.9134 0.5000 0.7502
V ×1 at 0.0240 0.5000 0.9999
V ×1 at 0.9855 0.5000 0.4999
V ×1 at 0.0425 0.5000 0.2497
V ×1 at 0.4768 0.0000 0.8749
V ×1 at 0.5863 0.0000 0.1252
V ×1 at 0.4563 0.0000 0.6250
V ×1 at 0.5153 0.0000 0.3747
O ×1 at 0.7552 0.0000 0.8016
O ×1 at 0.8337 0.0000 0.0485
O ×1 at 0.7510 0.5000 0.1768
O ×1 at 0.7046 0.5000 0.4247
O ×1 at 0.6557 0.5000 0.6733
O ×1 at 0.2649 0.5000 0.5754
O ×1 at 0.3266 0.5000 0.3238
O ×1 at 0.2059 0.0000 0.9497
F ×1 at 0.7746 0.0000 0.5480
F ×1 at 0.8374 0.0000 0.2992
F ×1 at 0.6919 0.5000 0.9236
F ×1 at 0.2654 0.5000 0.8241
F ×1 at 0.3395 0.5000 0.0784
F ×1 at 0.1545 0.0000 0.7040
F ×1 at 0.1948 0.0000 0.4509
F ×1 at 0.2441 0.0000 0.1985
Volume 32.4 Å³ per formula unit, formation energy −193 kcal/mol

---

### CuPbVHO5
Space group Pnma (No. 62), 36 atoms in the conventional cell
Cell: a = 7.680 Å, b = 6.031 Å, c = 9.181 Å
V ×4 at 0.6187 0.2500 0.8013
Cu ×4 at 0.0000 0.0000 0.0000
H ×4 at 0.7500 0.7500 0.9891
Pb ×4 at 0.3616 0.7500 0.8279
O ×8 at 0.6157 0.4968 0.6971
O ×4 at 0.4442 0.2500 0.9107
O ×4 at 0.7919 0.2500 0.9147
O ×4 at 0.8610 0.7500 0.9361
Volume 106.3 Å³ per formula unit, formation energy −340 kcal/mol

---

### Er4Pt9Al24
Space group P-1 (No. 2), 37 atoms in the conventional cell
Cell: a = 7.451 Å, b = 7.453 Å, c = 13.018 Å, α = 79.04 °, β = 84.53 °, γ = 60.12 °
Er ×2 at 0.9994 0.2676 0.1925
Er ×2 at 0.6680 0.9371 0.1924
Al ×2 at 0.8701 0.1912 0.8158
Al ×2 at 0.6663 0.0174 0.9444
Al ×2 at 0.6641 0.6025 0.8170
Al ×2 at 0.6656 0.1170 0.6698
Al ×2 at 0.4576 0.3970 0.8165
Al ×2 at 0.3395 0.7706 0.6688
Al ×2 at 0.3334 0.1470 0.5585
Al ×2 at 0.9995 0.8142 0.5585
Al ×2 at 0.9987 0.6479 0.0557
Al ×2 at 0.9941 0.4441 0.6699
Al ×2 at 0.6675 0.4793 0.5612
Al ×2 at 0.6684 0.3160 0.0475
Pt ×2 at 0.6715 0.6714 0.0001
Pt ×2 at 0.3252 0.4540 0.6379
Pt ×2 at 0.0084 0.1119 0.6393
Pt ×2 at 0.6668 0.7953 0.6393
Pt ×1 at 0.0000 0.0000 0.0000
Volume 615.4 Å³ per formula unit, formation energy −798 kcal/mol

---

### LaPtSb
Space group F-43m (No. 216), 12 atoms in the conventional cell
Cell: a = 6.846 Å
La ×4 at 0.2500 0.7500 0.2500
Sb ×4 at 0.0000 0.0000 0.0000
Pt ×4 at 0.2500 0.2500 0.2500
Volume 80.2 Å³ per formula unit, formation energy −43 kcal/mol